Lowest-energy products of mixtures of solids, 0 K (computed, from a machine-learned potential)

OsBr4 + SmBr3: no products of lower energy found
Ga2Se3 + Sn = 2 GaSe + SnSe   -0.12 ± 0.2 eV
CeN + YN: no products of lower energy found
Pr2S3 + U = 2 PrS + US   -0.88 ± 0.5 eV
TlCl + Hg2Cl2: no products of lower energy found
BeO + Pr2O3: no products of lower energy found